Crystal structures (calculated, ±6 kJ/mol per atom)

Mg2Sn
Space group P6_3/mmc (No. 194), 6 atoms in the conventional cell
Cell: a = 3.328 Å, c = 14.710 Å
Mg ×4; neighbours 3 Sn at 3.10 Å, 9 Mg at 3.14–3.33 Å
Sn ×2; neighbours 6 Mg at 3.10 Å, 6 Sn at 3.33 Å
Volume 70.5 Å³ per formula unit, formation energy -13 kJ/mol
Same arrangement of atoms: Mg2Cd, Mg2Y

---

CeSe2
Space group C2/m (No. 12), 12 atoms in the conventional cell
Cell: a = 13.048 Å, b = 4.377 Å, c = 6.096 Å, β = 103.09 °
Ce ×4; neighbours 7 Se at 2.89–3.13 Å
Se ×4; neighbours 1 Se at 2.63 Å, 4 Ce at 2.97–3.13 Å
Se ×2; neighbours 2 Se at 2.63 Å, 2 Ce at 2.89 Å
Se ×2; neighbours 4 Ce at 2.98 Å
Volume 84.8 Å³ per formula unit, formation energy -505 kJ/mol

---

ThCoGe2
Space group Cmcm (No. 63), 16 atoms in the conventional cell
Cell: a = 4.182 Å, b = 16.536 Å, c = 4.223 Å
Th ×4; neighbours 10 Ge at 3.13–3.26 Å, 5 Co at 3.20–3.47 Å, 6 Th at 4.18–4.22 Å
Co ×4; neighbours 5 Ge at 2.29–2.40 Å, 5 Th at 3.20–3.47 Å
Ge ×4; neighbours 1 Co at 2.29 Å, 2 Ge at 2.54 Å, 6 Th at 3.17–3.26 Å
Ge ×4; neighbours 4 Co at 2.38–2.40 Å, 4 Th at 3.13–3.15 Å
Volume 73.0 Å³ per formula unit, formation energy -295 kJ/mol


Crystal structure (±1.2 kcal/mol per atom)

Tm5Ir2
Space group C2/c (No. 15), 28 atoms in the conventional cell
Cell: a = 15.334 Å, b = 6.320 Å, c = 7.158 Å, β = 97.10 °
Tm ×8 at 0.0908 0.8801 0.4211
Tm ×8 at 0.2207 0.4282 0.3175
Tm ×4 at 0.0000 0.4231 0.2500
Ir ×8 at 0.1096 0.7134 0.0763
Volume 172.1 Å³ per formula unit, formation energy −107 kcal/mol